Mg3SO9 polymorphs (calculated, ±8 kJ/mol)

1) P1, 177.6 Å³ per formula unit, energy above the lowest 0.0 kJ/mol; a = 4.357 Å, b = 6.916 Å, c = 7.046 Å, α = 119.1 °, β = 98.4 °, γ = 98.4 °
   Mg: 5 to 6 O at 1.92–2.47 Å
   S: 3 O at 1.48–1.65 Å
   O: 0 to 2 O at 1.44–1.53 Å, 0 to 1 S at 1.48–1.65 Å, 1 to 3 Mg at 1.92–2.47 Å
2) P1, 165.5 Å³ per formula unit, energy above the lowest 490.3 kJ/mol; a = 5.155 Å, b = 5.338 Å, c = 6.623 Å, α = 112.5 °, β = 96.3 °, γ = 95.6 °
   Mg: 5 to 6 O at 1.98–2.51 Å
   S: 1 O at 1.75 Å
   O: 0 to 2 O at 1.30–1.47 Å, 0 to 3 Mg at 1.98–2.51 Å, 0 to 1 S at 1.75 Å

* * *

Relaxed crystal structures (±0.03 eV/atom)

### Sr2MgTi2S6
Space group P1 (No. 1), 11 atoms in the conventional cell
Cell: a = 5.913 Å, b = 6.897 Å, c = 7.021 Å, α = 117.44 °, β = 98.45 °, γ = 101.19 °
Sr ×1 at 0.7306 0.8109 0.2855; neighbours 7 S at 2.86–3.51 Å
Sr ×1 at 0.3518 0.3223 0.5834; neighbours 7 S at 2.86–3.23 Å
Mg ×1 at 0.9321 0.6524 0.7686; neighbours 5 S at 2.44–2.78 Å
Ti ×1 at 0.4471 0.1560 0.0302; neighbours 6 S at 2.38–2.78 Å, 1 Ti at 2.76 Å
Ti ×1 at 0.9836 0.1646 0.0393; neighbours 6 S at 2.34–2.67 Å, 1 Ti at 2.76 Å
S ×1 at 0.1131 0.9864 0.7010; neighbours 2 Ti at 2.43 Å, 1 Mg at 2.62 Å, 2 Sr at 2.97 Å
S ×1 at 0.3263 0.4801 0.2499; neighbours 2 Ti at 2.34–2.38 Å, 2 Sr at 2.86–3.00 Å
S ×1 at 0.1927 0.9220 0.1500; neighbours 1 Mg at 2.47 Å, 2 Ti at 2.50–2.58 Å, 3 Sr at 2.86–3.51 Å
S ×1 at 0.8217 0.2994 0.4015; neighbours 1 Mg at 2.47 Å, 2 Ti at 2.67–2.78 Å, 3 Sr at 2.99–3.23 Å
S ×1 at 0.7456 0.3622 0.9177; neighbours 2 Ti at 2.46–2.50 Å, 1 Mg at 2.78 Å, 2 Sr at 2.92–3.01 Å
S ×1 at 0.6056 0.8169 0.8597; neighbours 1 Mg at 2.44 Å, 2 Ti at 2.53–2.58 Å, 2 Sr at 2.95–2.99 Å
Volume 239.9 Å³ per formula unit, formation energy -1.790 eV/atom

---

### Sr2MgTi2S6
Space group C2/m (No. 12), 22 atoms in the conventional cell
Cell: a = 12.512 Å, b = 6.830 Å, c = 5.953 Å, β = 106.59 °
Sr ×4 at 0.2816 0.0000 0.3281; neighbours 8 S at 2.90–3.68 Å
Mg ×2 at 0.0000 0.5000 0.0000; neighbours 4 S at 2.45 Å
Ti ×2 at 0.5000 0.5000 0.5000; neighbours 6 S at 2.42–2.50 Å
Ti ×2 at 0.5000 0.5000 0.0000; neighbours 6 S at 2.47–2.55 Å
S ×4 at 0.1661 0.0000 0.8312; neighbours 2 Ti at 2.42–2.55 Å, 4 Sr at 2.90–3.68 Å
S ×8 at 0.4164 0.2484 0.7043; neighbours 1 Mg at 2.45 Å, 2 Ti at 2.47–2.50 Å, 2 Sr at 2.93–2.98 Å
Volume 243.8 Å³ per formula unit, formation energy -1.738 eV/atom

---

### Sr2MgTi2S6
Space group P1 (No. 1), 11 atoms in the conventional cell
Cell: a = 5.972 Å, b = 6.658 Å, c = 7.289 Å, α = 116.21 °, β = 105.45 °, γ = 98.06 °
Sr ×1 at 0.8351 0.6471 0.2552; neighbours 8 S at 2.82–3.74 Å
Sr ×1 at 0.1734 0.3891 0.8126; neighbours 9 S at 2.90–3.87 Å
Mg ×1 at 0.5476 0.2435 0.4850; neighbours 5 S at 2.48–2.75 Å
Ti ×1 at 0.5135 0.0019 0.9960; neighbours 6 S at 2.40–2.66 Å, 1 Ti at 2.78 Å
Ti ×1 at 0.9817 0.0006 0.0042; neighbours 6 S at 2.41–2.58 Å, 1 Ti at 2.78 Å
S ×1 at 0.2780 0.8463 0.1918; neighbours 1 Mg at 2.48 Å, 2 Ti at 2.55–2.66 Å, 3 Sr at 2.90–3.74 Å
S ×1 at 0.1259 0.8547 0.7045; neighbours 2 Ti at 2.40–2.41 Å, 3 Sr at 2.82–3.55 Å
S ×1 at 0.3728 0.3508 0.2021; neighbours 1 Mg at 2.49 Å, 2 Ti at 2.55–2.58 Å, 2 Sr at 2.91–2.98 Å
S ×1 at 0.7227 0.1820 0.8392; neighbours 2 Ti at 2.42–2.47 Å, 1 Mg at 2.75 Å, 3 Sr at 2.94–3.72 Å
S ×1 at 0.8804 0.1687 0.3435; neighbours 1 Mg at 2.49 Å, 2 Ti at 2.51 Å, 3 Sr at 2.93–3.55 Å
S ×1 at 0.6314 0.6454 0.8258; neighbours 2 Ti at 2.45–2.47 Å, 1 Mg at 2.58 Å, 3 Sr at 2.97–3.87 Å
Volume 239.2 Å³ per formula unit, formation energy -1.784 eV/atom

---

### MgTb2S4
Space group Cmc2_1 (No. 36), 28 atoms in the conventional cell
Cell: a = 3.779 Å, b = 12.424 Å, c = 12.780 Å
Tb ×4 at 0.0000 0.1177 0.7848; neighbours 7 S at 2.71–2.99 Å
Tb ×4 at 0.0000 0.3609 0.5826; neighbours 6 S at 2.69–2.76 Å
Mg ×4 at 0.0000 0.3745 0.9467; neighbours 6 S at 2.52–2.62 Å
S ×4 at 0.5000 0.2083 0.6349; neighbours 1 Mg at 2.62 Å, 4 Tb at 2.76–2.92 Å
S ×4 at 0.0000 0.0121 0.9954; neighbours 2 Mg at 2.62 Å, 3 Tb at 2.70–2.99 Å
S ×4 at 0.5000 0.2398 0.8949; neighbours 2 Mg at 2.61 Å, 3 Tb at 2.71–2.80 Å
S ×4 at 0.0000 0.4617 0.7686; neighbours 1 Mg at 2.52 Å, 3 Tb at 2.69–2.71 Å
Volume 150.0 Å³ per formula unit, formation energy -2.178 eV/atom

* * *

Mixtures of solids and their lowest-energy products at 0 K

MgS + Cr: no products of lower energy found

OsCl4 + TiCl4: no products of lower energy found

PuO2 + Fe2O3: no products of lower energy found

12 Cr2Te3 + 36 Pd = 9 Cr + 5 Cr3Te4 + 4 Pd9Te4
Formation energies (kJ/mol): Cr2Te3 -170.8; Pd 0.0; Cr 0.0; Cr3Te4 -230.5; Pd9Te4 -466.0.
ΔE = 9×(0.0) + 5×(-230.5) + 4×(-466.0) − 12×(-170.8) − 36×(0.0) ≈ -967 ± 150 kJ/mol

* * *

Mg2A3XS8 (R-3m), lattice parameter a in Å (±0.7%)

A \ X,Ti,V,Cr
La,8.04,8.02,8.01
Sm,7.85,7.83,7.82
Dy,7.76,7.74,7.73
Lu,7.66,7.63,7.62